Relaxed crystal structure (calculated, from a machine-learned potential, ±0.05 eV per atom)

### Cr11Ge19
Space group P-4n2 (No. 118), 120 atoms in the conventional cell
Cell: a = 5.760 Å, c = 52.212 Å
Cr ×4 at 0.5000 0.0000 0.5238
Cr ×4 at 0.0000 0.5000 0.3879
Cr ×4 at 0.0000 0.0000 0.8650
Cr ×4 at 0.5000 0.5000 0.5471
Cr ×4 at 0.0000 0.0000 0.4095
Cr ×4 at 0.5000 0.0000 0.0690
Cr ×4 at 0.5000 0.0000 0.1587
Cr ×4 at 0.0000 0.0000 0.7714
Cr ×2 at 0.0000 0.5000 0.7500
Cr ×4 at 0.5000 0.0000 0.7940
Cr ×4 at 0.5000 0.5000 0.8175
Cr ×2 at 0.5000 0.5000 0.0000
Ge ×8 at 0.3400 0.3115 0.2240
Ge ×4 at 0.3311 0.1689 0.7500
Ge ×8 at 0.3384 0.8192 0.9339
Ge ×8 at 0.2244 0.1557 0.6443
Ge ×8 at 0.1549 0.2447 0.1712
Ge ×8 at 0.8450 0.2660 0.9865
Ge ×8 at 0.2942 0.3418 0.9601
Ge ×8 at 0.6591 0.8030 0.1181
Ge ×8 at 0.1568 0.2848 0.8022
Ge ×8 at 0.3355 0.6744 0.4081
Volume 433.0 Å³ per formula unit, formation energy -0.40 eV per formula unit